Hg5Re2O10 polymorphs (computed, from a machine-learned potential, ±11 kJ/mol)

1) P2_1/c, 305.0 Å³ per formula unit, energy above the lowest 15.3 kJ/mol; a = 8.592 Å, b = 11.969 Å, c = 11.984 Å, β = 98.2 °
   Re: 4 O at 1.72–1.74 Å
   Hg: 1 to 4 O at 2.01–2.78 Å, 0 to 1 Hg at 2.51–2.53 Å
   O: 0 to 1 Re at 1.72–1.74 Å, 0 to 4 Hg at 2.01–2.78 Å

2) P2_1/c, 291.7 Å³ per formula unit, energy above the lowest 0.0 kJ/mol; a = 6.437 Å, b = 11.518 Å, c = 7.965 Å, β = 98.9 °
   Re: 4 O at 1.73 Å
   Hg: 3 to 4 O at 2.04–2.74 Å, 0 to 1 Hg at 2.55 Å
   O: 0 to 1 Re at 1.73 Å, 0 to 4 Hg at 2.04–2.74 Å

* * *

Ho3ReO8 polymorphs (±8 kJ/mol)

1) Cmcm, 144.3 Å³ per formula unit, energy above the lowest 42.0 kJ/mol; a = 8.000 Å, b = 11.714 Å, c = 6.160 Å
   Ho: 9 to 11 O at 2.21–3.22 Å
   Re: 6 O at 1.81–1.91 Å
   O: 0 to 1 Re at 1.81–1.91 Å, 2 to 5 Ho at 2.21–3.22 Å
2) P2_1/c, 141.7 Å³ per formula unit, energy above the lowest 0.0 kJ/mol; a = 7.155 Å, b = 5.958 Å, c = 14.286 Å, β = 111.5 °
   Ho: 8 to 9 O at 2.17–3.13 Å
   Re: 6 O at 1.79–1.97 Å
   O: 0 to 1 Re at 1.79–1.97 Å, 2 to 4 Ho at 2.17–3.13 Å

* * *

Ho3ReO7 polymorphs (±1.7 kcal/mol)

a) Cmc2_1, 139.8 Å³ per formula unit, energy above the lowest 2.3 kcal/mol
   Ho: 7 O at 2.22–2.45 Å
   Ho: 9 O at 2.29–3.21 Å
   Re: 6 O at 1.89–2.00 Å
   O: 1 Re at 2.00 Å, 3 Ho at 2.29–2.34 Å
   O: 1 Re at 1.89 Å, 3 Ho at 2.28–3.14 Å
   O: 4 Ho at 2.22–2.35 Å
   O: 2 Re at 1.98 Å, 3 Ho at 2.45–3.21 Å
b) C222_1, 141.5 Å³ per formula unit, energy above the lowest 0.0 kcal/mol
   Ho: 8 O at 2.30–2.88 Å
   Ho: 7 O at 2.20–2.37 Å
   Re: 6 O at 1.91–2.00 Å
   O: 1 Re at 1.91 Å, 3 Ho at 2.26–2.88 Å
   O: 2 Re at 2.00 Å, 2 Ho at 2.37 Å
   O: 4 Ho at 2.25–2.30 Å
   O: 1 Re at 1.99 Å, 3 Ho at 2.26–2.37 Å
   O: 4 Ho at 2.20–2.33 Å

* * *

ReIr3 polymorphs (±0.6 kcal/mol)

1) R-3m, 56.5 Å³ per formula unit, energy above the lowest 5.9 kcal/mol; a = 2.709 Å, c = 26.669 Å
   Re (0.667, 0.333, 0.333): 6 Ir at 2.69 Å, 6 Re at 2.71 Å
   Ir (0.000, 0.000, 0.251): 3 Re at 2.69 Å, 9 Ir at 2.71–2.74 Å
   Ir (0.333, 0.667, 0.167): 12 Ir at 2.71–2.74 Å

2) P6_3/mmc, 56.4 Å³ per formula unit, energy above the lowest 0.0 kcal/mol; a = 5.458 Å, c = 4.370 Å
   Re (0.333, 0.667, 0.750): 12 Ir at 2.69–2.73 Å
   Ir (0.168, 0.335, 0.250): 4 Re at 2.69–2.73 Å, 8 Ir at 2.70–2.74 Å

* * *

K3Re polymorphs (±3 kJ/mol)

a) Fm-3m, 174.8 Å³ per formula unit, relative energy 0.0 kJ/mol; a = 8.875 Å
   K (0.250, 0.750, 0.750): 10 K at 3.84–4.44 Å, 4 Re at 3.84 Å
   K (0.000, 0.000, 0.000): 8 K at 3.84 Å
   Re (0.000, 0.500, 0.000): 8 K at 3.84 Å
b) I4/mmm, 175.5 Å³ per formula unit, relative energy 0.2 kJ/mol; a = 6.158 Å, c = 9.257 Å
   K (0.000, 0.500, 0.250): 4 Re at 3.85 Å, 10 K at 3.85–4.63 Å
   K (0.000, 0.000, 0.500): 8 K at 3.85 Å, 4 Re at 4.35 Å
   Re (0.000, 0.000, 0.000): 12 K at 3.85–4.35 Å

* * *

K3ReC4N4O2 polymorphs (±7 meV/atom)

A) P-1, 253.0 Å³ per formula unit, relative energy 29 meV/atom
   K: 5 to 6 N at 2.80–3.41 Å, 0 to 2 O at 2.68–2.97 Å
   Re: 2 O at 1.78 Å, 4 C at 2.12–2.14 Å
   C: 1 N at 1.17 Å, 1 Re at 2.12–2.14 Å
   N: 1 C at 1.17 Å, 4 K at 2.80–3.41 Å
   O: 1 Re at 1.78 Å, 2 K at 2.68–2.97 Å

B) P-1, 261.7 Å³ per formula unit, relative energy 0 meV/atom
   K: 2 O at 2.76–2.79 Å, 4 N at 2.77–3.16 Å
   Re: 2 O at 1.79 Å, 4 C at 2.13 Å
   C: 1 N at 1.17 Å, 1 Re at 2.13 Å
   N: 1 C at 1.17 Å, 3 K at 2.77–3.16 Å
   O: 1 Re at 1.79 Å, 3 K at 2.76–2.79 Å

C) P1, 264.4 Å³ per formula unit, relative energy 184 meV/atom
   K: 1 to 2 O at 2.61–2.81 Å, 4 N at 2.79–3.42 Å
   Re: 2 O at 1.76–1.79 Å, 2 C at 2.13 Å, 2 N at 2.29 Å
   C: 1 N at 1.17–1.19 Å, 0 to 1 Re at 2.13 Å
   N: 1 C at 1.17–1.19 Å, 0 to 1 Re at 2.29 Å, 2 to 4 K at 2.79–3.42 Å
   O: 1 Re at 1.76–1.79 Å, 2 to 3 K at 2.61–2.81 Å

D) P-1, 265.9 Å³ per formula unit, relative energy 77 meV/atom
   K: 2 O at 2.76–2.79 Å, 2 to 4 N at 2.79–3.60 Å
   Re: 2 O at 1.78 Å, 2 N at 2.09 Å, 2 C at 2.13 Å
   C: 1 N at 1.17 Å, 0 to 1 Re at 2.13 Å
   N: 1 C at 1.17 Å, 0 to 1 Re at 2.09 Å, 1 to 4 K at 2.79–3.60 Å
   O: 1 Re at 1.78 Å, 3 K at 2.76–2.79 Å

* * *

Crystal structure (±0.03 eV per atom)

La3ReO8
Space group P-1 (No. 2), 24 atoms in the conventional cell
Cell: a = 6.223 Å, b = 7.522 Å, c = 7.588 Å, α = 111.11 °, β = 90.09 °, γ = 93.15 °
La ×2 at 0.2997 0.8909 0.6637; neighbours 9 O at 2.32–3.35 Å
La ×2 at 0.7763 0.6098 0.3968; neighbours 10 O at 2.38–3.41 Å
La ×2 at 0.7706 0.6586 0.8916; neighbours 8 O at 2.31–2.75 Å
Re ×2 at 0.7606 0.1800 0.8206; neighbours 6 O at 1.81–1.94 Å
O ×2 at 0.0085 0.6801 0.6658; neighbours 4 La at 2.31–2.52 Å
O ×2 at 0.4960 0.3547 0.3260; neighbours 4 La at 2.31–2.65 Å
O ×2 at 0.0559 0.1539 0.7918; neighbours 1 Re at 1.86 Å, 3 La at 2.47–2.82 Å
O ×2 at 0.5281 0.7614 0.1818; neighbours 1 Re at 1.88 Å, 3 La at 2.58–2.81 Å
O ×2 at 0.3018 0.0320 0.4074; neighbours 1 Re at 1.90 Å, 3 La at 2.53–2.64 Å
O ×2 at 0.1926 0.6690 0.3371; neighbours 1 Re at 1.94 Å, 4 La at 2.47–3.41 Å
O ×2 at 0.1874 0.5984 0.9684; neighbours 1 Re at 1.86 Å, 3 La at 2.54–2.75 Å
O ×2 at 0.2722 0.9716 0.0409; neighbours 1 Re at 1.81 Å, 3 La at 2.67–3.35 Å
Volume 165.4 Å³ per formula unit, formation energy -36.78 eV per formula unit

* * *

LaCrReO6 polymorphs (±6 kJ/mol)

A) P1, 110.1 Å³ per formula unit, energy above the lowest 3.4 kJ/mol; a = 5.373 Å, b = 5.377 Å, c = 5.378 Å, α = 119.9 °, β = 119.8 °, γ = 90.2 °
   La: 12 O at 2.46–2.93 Å
   Cr: 6 O at 1.93 Å
   Re: 6 O at 1.89 Å
   O: 1 Re at 1.89 Å, 1 Cr at 1.93 Å, 2 La at 2.46–2.93 Å
B) Pm, 110.7 Å³ per formula unit, energy above the lowest 0.0 kJ/mol; a = 4.566 Å, b = 5.501 Å, c = 4.604 Å, β = 106.7 °
   La: 10 O at 2.57–2.78 Å
   Cr: 6 O at 1.85–1.99 Å, 1 Re at 2.57 Å
   Re: 6 O at 1.74–1.98 Å, 1 Cr at 2.57 Å
   O: 1 Re at 1.74–1.98 Å, 1 Cr at 1.85–1.99 Å, 0 to 2 La at 2.57–2.78 Å